Solid-state reactions, energies at 0 K (calculated, machine-learned potential)

EuSe + Tm2Se3 → EuTm2Se4   -7 ± 5 kcal/mol
CeO2 + 2 TeO2 → CeTe2O6   0 ± 6 kcal/mol
2 CsCl + MoCl4 → Cs2MoCl6   -32 ± 1.5 kcal/mol
NaCl + EuCl3 → NaEuCl4   2 ± 1 kcal/mol

* * *

3 B2O3 + Ce2O3 -> 2 CeB3O6   -3.06 ± 0.3 eV
La2O3 + RuO2 -> La2RuO5   -0.31 ± 0.13 eV

* * *

K2Te + Gd2Te3 -> 2 KGdTe2
Formation energies (kcal/mol): K2Te -82.0; Gd2Te3 -189.0; KGdTe2 -148.7.
ΔE = 2×(-148.7) − 1×(-82.0) − 1×(-189.0) ≈ -26 ± 6 kcal/mol

4 BaS + 3 ZrS2 -> Ba4Zr3S10
Formation energies (kcal/mol): BaS -113.1; ZrS2 -120.6; Ba4Zr3S10 -840.4.
ΔE = 1×(-840.4) − 4×(-113.1) − 3×(-120.6) ≈ -26 ± 9 kcal/mol

2 RbI + CdI2 -> Rb2CdI4
Formation energies (kcal/mol): RbI -79.7; CdI2 -49.1; Rb2CdI4 -210.1.
ΔE = 1×(-210.1) − 2×(-79.7) − 1×(-49.1) ≈ -2 ± 1.2 kcal/mol

TlI + AgI -> TlAgI2
Formation energies (kcal/mol): TlI -30; AgI -15; TlAgI2 -47.
ΔE = 1×(-47) − 1×(-30) − 1×(-15) = -2 ± 0.7 kcal/mol

Bi2O3 + 2 I2O5 -> Bi2I4O13
Formation energies (kcal/mol): Bi2O3 -137; I2O5 -40; Bi2I4O13 -265.
ΔE = 1×(-265) − 1×(-137) − 2×(-40) = -48 ± 7 kcal/mol

Al2Se3 + CaSe -> CaAl2Se4
Formation energies (kcal/mol): Al2Se3 -121.5; CaSe -106.7; CaAl2Se4 -232.1.
ΔE = 1×(-232.1) − 1×(-121.5) − 1×(-106.7) ≈ -4 ± 5 kcal/mol